Relaxed crystal structures (calculated, machine-learned potential, ±3 kJ/mol per atom)

Cs3MnI5
Space group I4/mcm (No. 140), 36 atoms in the conventional cell
Cell: a = 10.004 Å, c = 16.431 Å
Cs ×8 at 0.1520 0.3480 0.0000; neighbours 8 I at 3.72–3.93 Å
Cs ×4 at 0.0000 0.0000 0.2500; neighbours 10 I at 4.11–4.13 Å
Mn ×4 at 0.0000 0.5000 0.2500; neighbours 4 I at 2.69 Å
I ×16 at 0.8477 0.6523 0.3484; neighbours 1 Mn at 2.69 Å, 5 Cs at 3.72–4.13 Å
I ×4 at 0.5000 0.5000 0.5000; neighbours 6 Cs at 3.80–4.11 Å
Volume 411.1 Å³ per formula unit, formation energy -1323 kJ/mol

CsMnI3
Space group P6_3/mmc (No. 194), 10 atoms in the conventional cell
Cell: a = 8.102 Å, c = 6.868 Å
Cs ×2 at 0.3333 0.6667 0.7500; neighbours 12 I at 4.05–4.16 Å
Mn ×2 at 0.0000 0.0000 0.0000; neighbours 6 I at 2.89 Å
I ×6 at 0.1660 0.3321 0.2500; neighbours 2 Mn at 2.89 Å, 4 Cs at 4.05–4.16 Å
Volume 195.2 Å³ per formula unit, formation energy -623 kJ/mol

CsMnZr6I14
Space group Cmce (No. 64), 88 atoms in the conventional cell
Cell: a = 15.999 Å, b = 14.302 Å, c = 13.048 Å
Cs ×4 at 0.5000 0.5000 0.0000; neighbours 12 I at 3.89–4.15 Å
Zr ×8 at 0.0000 0.8584 0.6046; neighbours 5 I at 2.89–3.31 Å
Zr ×16 at 0.8884 0.5687 0.8878; neighbours 5 I at 2.88–3.11 Å
Mn ×4 at 0.0000 0.5000 0.0000
I ×16 at 0.1263 0.2535 0.0049; neighbours 2 Zr at 2.89–2.91 Å, 1 Cs at 4.15 Å
I ×16 at 0.3742 0.5882 0.2475; neighbours 2 Zr at 2.89 Å, 1 Cs at 4.01 Å
I ×8 at 0.7463 0.5000 0.0000; neighbours 2 Zr at 2.88 Å, 1 Cs at 3.94 Å
I ×8 at 0.0000 0.1620 0.7609; neighbours 3 Zr at 2.95–3.31 Å, 1 Cs at 3.89 Å
I ×8 at 0.7500 0.3452 0.2500; neighbours 2 Zr at 3.11 Å
Volume 746.4 Å³ per formula unit, formation energy -2380 kJ/mol